## Polymorphs of Ba2MgHoSbO6 (calculated, from a machine-learned potential, ±7 meV/atom)

a) P1, 217.0 Å³ per formula unit, relative energy 61 meV/atom; a = 5.812 Å, b = 6.424 Å, c = 6.746 Å, α = 62.5 °, β = 83.7 °, γ = 76.3 °
   Ba: 6 O at 2.55–3.08 Å
   Ho: 6 O at 2.14–2.36 Å
   Mg: 4 O at 1.89–2.13 Å
   Sb: 3 O at 1.99 Å
   O: 0 to 1 Mg at 1.89–2.13 Å, 1 Ho at 2.14–2.36 Å, 2 Ba at 2.55–3.08 Å, 0 to 1 Sb at 1.99 Å
b) P1, 188.4 Å³ per formula unit, relative energy 0 meV/atom; a = 5.915 Å, b = 5.971 Å, c = 6.881 Å, α = 66.3 °, β = 65.8 °, γ = 61.6 °
   Ba: 7 to 8 O at 2.51–3.32 Å
   Ho: 6 O at 2.15–2.48 Å
   Mg: 4 O at 1.92–2.09 Å
   Sb: 3 O at 1.93–1.97 Å
   O: 0 to 1 Mg at 1.92–2.09 Å, 1 Ho at 2.15–2.48 Å, 2 to 3 Ba at 2.51–3.32 Å, 0 to 1 Sb at 1.93–1.97 Å
c) P1, 197.9 Å³ per formula unit, relative energy 120 meV/atom; a = 6.216 Å, b = 6.222 Å, c = 6.453 Å, α = 70.8 °, β = 67.3 °, γ = 60.8 °
   Ba: 6 to 7 O at 2.47–3.64 Å
   Ho: 6 O at 2.17–2.48 Å
   Mg: 4 O at 1.96–2.04 Å
   Sb: 3 O at 1.94–2.05 Å
   O: 0 to 1 Sb at 1.94–2.05 Å, 1 Ho at 2.17–2.48 Å, 2 to 3 Ba at 2.47–3.64 Å, 0 to 1 Mg at 1.96–2.04 Å

* * *

## Lowest-energy products of mixtures of solids, 0 K

Ho2Se3 + 2 Sm -> Ho + HoSe + 2 SmSe
Formation energies (kcal/mol): Ho2Se3 -248.1; Sm 0.0; Ho 0.0; HoSe -93.3; SmSe -104.2.
ΔE = 1×(0.0) + 1×(-93.3) + 2×(-104.2) − 1×(-248.1) − 2×(0.0) ≈ -54 ± 6 kcal/mol

Ce2O3 + MoO3 -> 2 CeO2 + MoO2
Formation energies (kcal/mol): Ce2O3 -432.6; MoO3 -180.0; CeO2 -263.7; MoO2 -140.5.
ΔE = 2×(-263.7) + 1×(-140.5) − 1×(-432.6) − 1×(-180.0) ≈ -55 ± 3 kcal/mol

2 RhF3 + 3 Mn -> 2 Rh + 3 MnF2
Formation energies (kcal/mol): RhF3 -152; Mn 0; Rh 0; MnF2 -207.
ΔE = 2×(0) + 3×(-207) − 2×(-152) − 3×(0) = -317 ± 5 kcal/mol

Ho2Se3 + 6 Li -> 2 Ho + 3 Li2Se
Formation energies (kcal/mol): Ho2Se3 -248.06; Li 0.00; Ho 0.00; Li2Se -100.55.
ΔE = 2×(0.00) + 3×(-100.55) − 1×(-248.06) − 6×(0.00) ≈ -54 ± 10 kcal/mol

* * *

Ho2Se3 + Rh: no products of lower energy found
NaBr + SnBr2: no products of lower energy found
NiSe + PtSe2: no products of lower energy found
IrF4 + MoF6: no products of lower energy found
ZnSe + NiSe: no products of lower energy found
TcBr4 + Os: no products of lower energy found
Y2Te3 + Ho2Te3: no products of lower energy found
2 SbF5 + 5 Fe -> 2 Sb + 5 FeF2   −9.08 ± 0.3 eV
2 HoCl3 + CsCl -> CsHo2Cl7   −1.66 ± 0.07 eV
3 CeF4 + Ti -> 3 CeF3 + TiF3   −8.31 ± 0.3 eV

* * *

## Polymorphs of Ho2Se3O12 (±11 kJ/mol)

a) P2_1/c, 286.9 Å³ per formula unit, energy above the lowest 0.0 kJ/mol
   Ho: 6 O at 2.20–2.27 Å
   Se: 4 O at 1.62 Å
   O: 1 Se at 1.62 Å, 1 Ho at 2.20–2.27 Å

b) C2/c, 210.8 Å³ per formula unit, energy above the lowest 34.9 kJ/mol
   Ho: 8 O at 2.26–2.51 Å
   Se: 4 O at 1.62–1.67 Å
   O: 1 Se at 1.62–1.67 Å, 1 to 2 Ho at 2.26–2.51 Å

c) R-3c, 320.5 Å³ per formula unit, energy above the lowest 13.3 kJ/mol
   Ho: 6 O at 2.22 Å
   Se: 4 O at 1.62 Å
   O: 1 Se at 1.62 Å, 1 Ho at 2.22 Å